## Relaxed crystal structure (computed, machine-learned potential, ±5 kJ/mol per atom)

KCaN
Space group R3m (No. 160), 9 atoms in the conventional cell
Cell: a = 3.961 Å, c = 16.756 Å
K ×3 at 0.6667 0.3333 0.4903
Ca ×3 at 0.3333 0.6667 0.3485
N ×3 at 0.0000 0.0000 0.3839
Volume 75.9 Å³ per formula unit, formation energy −33 kJ/mol


## Relaxed crystal structures (±0.7 kcal/mol per atom)

### Tb3Se
Space group Pm-3m (No. 221), 4 atoms in the conventional cell
Cell: a = 4.612 Å
Tb ×3 at 0.0000 0.5000 0.5000; neighbours 4 Se at 3.26 Å
Se ×1 at 0.0000 0.0000 0.0000; neighbours 12 Tb at 3.26 Å
Volume 98.1 Å³ per formula unit, formation energy −45 kcal/mol

### BaPtO7
Space group P-1 (No. 2), 18 atoms in the conventional cell
Cell: a = 4.810 Å, b = 7.067 Å, c = 7.953 Å, α = 111.90 °, β = 91.75 °, γ = 91.42 °
Ba ×2 at 0.2582 0.7578 0.5855; neighbours 12 O at 2.63–3.62 Å
Pt ×2 at 0.2468 0.3773 0.7958; neighbours 6 O at 1.93–2.18 Å
O ×2 at 0.2443 0.3498 0.0595; neighbours 2 O at 1.40–1.47 Å, 1 Pt at 2.18 Å
O ×2 at 0.2557 0.3620 0.5485; neighbours 1 Pt at 1.93 Å, 3 Ba at 2.63–2.70 Å
O ×2 at 0.9411 0.5630 0.7899; neighbours 1 O at 1.47 Å, 1 Pt at 2.01 Å, 2 Ba at 2.93–3.11 Å
O ×2 at 0.5134 0.3654 0.1374; neighbours 1 O at 1.40 Å, 1 Pt at 2.01 Å, 1 Ba at 2.86 Å
O ×2 at 0.9849 0.1354 0.7086; neighbours 1 O at 1.43 Å, 1 Pt at 1.99 Å, 2 Ba at 2.85–2.93 Å
O ×2 at 0.4836 0.8480 0.2754; neighbours 1 O at 1.43 Å, 1 Pt at 2.00 Å, 2 Ba at 2.82–2.99 Å
O ×2 at 0.2353 0.8384 0.1690; neighbours 2 O at 1.43 Å, 2 Ba at 3.56–3.62 Å
Volume 125.3 Å³ per formula unit, formation energy −146 kcal/mol